Relaxed crystal structures (computed, ±0.7 kcal/mol per atom)

### Hg2CN3Cl5
Space group P1 (No. 1), 22 atoms in the conventional cell
Cell: a = 4.835 Å, b = 7.131 Å, c = 17.242 Å, α = 78.08 °, β = 88.44 °, γ = 70.35 °
Hg ×1 at 0.3576 0.2838 0.0259; neighbours 6 Cl at 2.27–3.21 Å
Hg ×1 at 0.7322 0.6066 0.5382; neighbours 6 Cl at 2.29–3.18 Å
Hg ×1 at 0.2575 0.1402 0.4972; neighbours 3 Cl at 2.33–2.86 Å, 1 N at 2.46 Å
Hg ×1 at 0.6188 0.7853 0.9509; neighbours 4 Cl at 2.30–3.04 Å
C ×1 at 0.6576 0.2039 0.3218; neighbours 1 N at 1.16 Å, 1 Cl at 1.61 Å
C ×1 at 0.9581 0.1367 0.7310; neighbours 2 N at 1.16–1.32 Å
N ×1 at 0.1921 0.6013 0.2159; neighbours 1 N at 1.10 Å
N ×1 at 0.8652 0.3028 0.8435; neighbours 1 N at 1.12 Å
N ×1 at 0.1063 0.7313 0.2450; neighbours 1 N at 1.10 Å
N ×1 at 0.9992 0.0659 0.6751; neighbours 1 C at 1.16 Å
N ×1 at 0.4860 0.1918 0.3689; neighbours 1 C at 1.16 Å, 1 Hg at 2.46 Å
N ×1 at 0.9032 0.2362 0.7893; neighbours 1 N at 1.12 Å, 1 C at 1.32 Å
Cl ×1 at 0.8314 0.5134 0.4174; neighbours 2 Hg at 2.30–2.86 Å
Cl ×1 at 0.2622 0.5000 0.9020; neighbours 1 Hg at 2.32 Å
Cl ×1 at 0.7176 0.5541 0.0700; neighbours 3 Hg at 2.30–3.21 Å
Cl ×1 at 0.3941 0.3147 0.5813; neighbours 3 Hg at 2.33–3.18 Å
Cl ×1 at 0.4444 0.0708 0.1473; neighbours 1 Hg at 2.27 Å
Cl ×1 at 0.6695 0.6771 0.6622; neighbours 1 Hg at 2.29 Å
Cl ×1 at 0.9015 0.2202 0.2577; neighbours 1 C at 1.61 Å
Cl ×1 at 0.5418 0.9523 0.8186; neighbours 1 Hg at 2.32 Å
Cl ×1 at 0.9845 0.0331 0.9719; neighbours 4 Hg at 2.96–3.20 Å
Cl ×1 at 0.1195 0.8783 0.4688; neighbours 3 Hg at 2.33–3.17 Å
Volume 273.6 Å³ per formula unit, formation energy −40 kcal/mol

### Li4Cu3Mn3Ti2O16
Space group P1 (No. 1), 28 atoms in the conventional cell
Cell: a = 5.725 Å, b = 5.733 Å, c = 9.352 Å, α = 90.60 °, β = 90.60 °, γ = 119.38 °
Li ×1 at 0.6570 0.3226 0.8974; neighbours 4 O at 1.89–1.98 Å
Li ×1 at 0.0024 0.0010 0.9946; neighbours 4 O at 1.77–1.91 Å
Li ×1 at 0.0043 0.0024 0.4944; neighbours 4 O at 1.75–1.93 Å
Li ×1 at 0.3297 0.6683 0.3953; neighbours 4 O at 1.90–2.01 Å
Ti ×1 at 0.6834 0.3421 0.4938; neighbours 6 O at 1.81–2.11 Å
Ti ×1 at 0.3402 0.6652 0.9977; neighbours 6 O at 1.83–2.18 Å
Mn ×1 at 0.3411 0.1721 0.2166; neighbours 6 O at 1.86–1.98 Å
Mn ×1 at 0.1744 0.3418 0.7176; neighbours 6 O at 1.82–1.97 Å, 1 Mn at 2.81 Å
Mn ×1 at 0.1758 0.8322 0.7165; neighbours 6 O at 1.84–1.98 Å, 1 Mn at 2.81 Å
Cu ×1 at 0.8305 0.1716 0.2146; neighbours 6 O at 1.92–2.04 Å
Cu ×1 at 0.8299 0.6610 0.2136; neighbours 6 O at 1.93–2.04 Å
Cu ×1 at 0.6641 0.8273 0.7122; neighbours 6 O at 1.90–2.22 Å
O ×1 at 0.8628 0.1994 0.5861; neighbours 1 Ti at 1.81 Å, 1 Li at 1.89 Å, 1 Mn at 1.97 Å, 1 Cu at 2.22 Å
O ×1 at 0.9603 0.4840 0.3417; neighbours 1 Li at 1.90 Å, 2 Cu at 1.94 Å, 1 Ti at 2.00 Å
O ×1 at 0.6510 0.3252 0.1072; neighbours 1 Mn at 1.87 Å, 2 Cu at 1.93 Å, 1 Li at 1.96 Å
O ×1 at 0.0120 0.0071 0.3078; neighbours 1 Li at 1.75 Å, 1 Mn at 1.86 Å, 2 Cu at 1.92 Å
O ×1 at 0.0063 0.0055 0.8057; neighbours 1 Li at 1.77 Å, 2 Mn at 1.88 Å, 1 Cu at 1.90 Å
O ×1 at 0.8505 0.6746 0.5920; neighbours 1 Ti at 1.88 Å, 1 Li at 1.89 Å, 1 Mn at 1.98 Å, 1 Cu at 2.02 Å
O ×1 at 0.5089 0.0388 0.3395; neighbours 1 Mn at 1.88 Å, 1 Li at 1.93 Å, 1 Cu at 2.01 Å, 1 Ti at 2.08 Å
O ×1 at 0.5072 0.4747 0.3382; neighbours 1 Mn at 1.88 Å, 1 Li at 1.91 Å, 1 Cu at 2.01 Å, 1 Ti at 2.11 Å
O ×1 at 0.6666 0.8331 0.0891; neighbours 1 Ti at 1.83 Å, 1 Li at 1.91 Å, 2 Cu at 2.03 Å
O ×1 at 0.3340 0.1645 0.6052; neighbours 1 Li at 1.93 Å, 2 Mn at 1.97 Å, 1 Ti at 2.05 Å
O ×1 at 0.4450 0.4806 0.8507; neighbours 1 Mn at 1.82 Å, 1 Li at 1.89 Å, 1 Ti at 2.00 Å, 1 Cu at 2.20 Å
O ×1 at 0.4637 0.9540 0.8420; neighbours 1 Mn at 1.84 Å, 1 Li at 1.91 Å, 1 Cu at 2.04 Å, 1 Ti at 2.07 Å
O ×1 at 0.3269 0.6596 0.6104; neighbours 2 Mn at 1.88 Å, 1 Cu at 1.92 Å, 1 Li at 2.01 Å
O ×1 at 0.1694 0.3315 0.0999; neighbours 1 Li at 1.91 Å, 1 Ti at 1.94 Å, 1 Mn at 1.97 Å, 1 Cu at 2.02 Å
O ×1 at 0.0300 0.5191 0.8306; neighbours 2 Mn at 1.91 Å, 1 Li at 1.98 Å, 1 Ti at 2.18 Å
O ×1 at 0.1725 0.8405 0.0974; neighbours 1 Li at 1.90 Å, 1 Ti at 1.94 Å, 1 Mn at 1.98 Å, 1 Cu at 2.04 Å
Volume 267.4 Å³ per formula unit, formation energy −1266 kcal/mol

### Zn3Co2Ge3O12
Space group Ia-3d (No. 230), 160 atoms in the conventional cell
Cell: a = 11.704 Å
Zn ×24 at 0.1250 0.5000 0.7500; neighbours 4 O at 2.21 Å
Co ×16 at 0.7500 0.7500 0.7500; neighbours 6 O at 1.89 Å
Ge ×24 at 0.2500 0.6250 0.5000; neighbours 4 O at 1.75 Å
O ×96 at 0.0993 0.6976 0.7237; neighbours 1 Ge at 1.75 Å, 1 Co at 1.89 Å, 1 Zn at 2.21 Å
Volume 200.4 Å³ per formula unit, formation energy −782 kcal/mol

Relaxed crystal structure (±0.03 eV per atom)

### Li2VF6
Space group Cc (No. 9), 36 atoms in the conventional cell
Cell: a = 8.849 Å, b = 5.408 Å, c = 8.955 Å, β = 112.61 °
Li ×4 at 0.7028 0.1373 0.9819
Li ×4 at 0.0878 0.2360 0.1032
V ×4 at 0.3443 0.2518 0.8546
F ×4 at 0.4961 0.9964 0.9457
F ×4 at 0.2902 0.7246 0.5321
F ×4 at 0.1902 0.0332 0.7627
F ×4 at 0.3852 0.2550 0.6611
F ×4 at 0.0204 0.9484 0.9477
F ×4 at 0.7138 0.0322 0.7816
Volume 98.9 Å³ per formula unit, formation energy -27.39 eV per formula unit